Lowest-energy products of mixtures of solids, 0 K (computed)

NiS + 2 Rb ⟶ Ni + Rb2S
Formation energies (kJ/mol): NiS -92; Rb 0; Ni 0; Rb2S -351.
ΔE = 1×(0) + 1×(-351) − 1×(-92) − 2×(0) = -259 ± 13 kJ/mol

CrF3 + Cd: no products of lower energy found

Sc2Te3 + Li2Te: no products of lower energy found

RuS2 + MgS: no products of lower energy found

Tm2Te3 + PdTe2: no products of lower energy found

LiCl + K ⟶ Li + KCl
Formation energies (kJ/mol): LiCl -410; K 0; Li 0; KCl -437.
ΔE = 1×(0) + 1×(-437) − 1×(-410) − 1×(0) = -27 ± 6 kJ/mol

WSe2 + TiSe2: no products of lower energy found

3 PbS2 + 2 Ir ⟶ Ir2S3 + 3 PbS
Formation energies (kJ/mol): PbS2 -88.9; Ir 0.0; Ir2S3 -218.2; PbS -95.5.
ΔE = 1×(-218.2) + 3×(-95.5) − 3×(-88.9) − 2×(0.0) ≈ -238 ± 40 kJ/mol